Mixtures of solids and their lowest-energy products at 0 K (calculated)

SrCl2 + Ti: no products of lower energy found

BeSe + USe3: no products of lower energy found

2 GeO2 + 5 Ni → Ni3Ge + Ni2GeO4
Formation energies (eV): GeO2 -6.01; Ni 0.00; Ni3Ge -1.33; Ni2GeO4 -11.54.
ΔE = 1×(-1.33) + 1×(-11.54) − 2×(-6.01) − 5×(0.00) = -0.85 ± 0.2 eV

Pm2Se3 + 2 K → K2Se + 2 PmSe
Formation energies (eV): Pm2Se3 -11.174; K 0.000; K2Se -3.842; PmSe -4.365.
ΔE = 1×(-3.842) + 2×(-4.365) − 1×(-11.174) − 2×(0.000) ≈ -1.40 ± 0.3 eV

Lu2S3 + 2 Ho → Lu + 2 HoS + LuS
Formation energies (eV): Lu2S3 -11.690; Ho 0.000; Lu 0.000; HoS -4.545; LuS -4.193.
ΔE = 1×(0.000) + 2×(-4.545) + 1×(-4.193) − 1×(-11.690) − 2×(0.000) ≈ -1.59 ± 0.2 eV

HgTe + 2 Li → Hg + Li2Te
Formation energies (eV): HgTe -0.406; Li 0.000; Hg 0.000; Li2Te -3.604.
ΔE = 1×(0.000) + 1×(-3.604) − 1×(-0.406) − 2×(0.000) ≈ -3.20 ± 0.15 eV


PmCl3 + NiCl2: no products of lower energy found
Ga2Se3 + 3 Na2Se -> 2 Na3GaSe3   -103 ± 40 kJ/mol
2 SbF5 + 5 Cd -> 2 Sb + 5 CdF2   -833 ± 30 kJ/mol
EuCl2 + GdCl3: no products of lower energy found


Hg2F2 + ScF3: no products of lower energy found
HoCl3 + Pr ⟶ Ho + PrCl3   -18 ± 2 kcal/mol
PtS + Ac2S3: no products of lower energy found
AsF5 + CdF2: no products of lower energy found
Ho2S3 + PtS: no products of lower energy found
Hg2Br2 + Rh: no products of lower energy found
USe3 + ZrSe2 ⟶ USe2 + ZrSe3   -1 ± 5 kcal/mol
Lu2S3 + GeS2: no products of lower energy found


HgS + Sb2S3: no products of lower energy found

3 ThS2 + 4 Pm → Th + 4 PmS + 2 ThS
Formation energies (eV): ThS2 -6.916; Pm 0.000; Th 0.000; PmS -4.790; ThS -4.068.
ΔE = 1×(0.000) + 4×(-4.790) + 2×(-4.068) − 3×(-6.916) − 4×(0.000) ≈ -6.55 ± 1.1 eV

Ce2S3 + 3 Ba → 2 Ce + 3 BaS
Formation energies (eV): Ce2S3 -12.323; Ba 0.000; Ce 0.000; BaS -4.907.
ΔE = 2×(0.000) + 3×(-4.907) − 1×(-12.323) − 3×(0.000) ≈ -2.40 ± 0.3 eV

BaCl2 + Gd: no products of lower energy found

RbF + Pd: no products of lower energy found

LaF3 + PbF4: no products of lower energy found

2 Mn3N2 + Ta3N5 → 3 Mn2TaN3
Formation energies (eV): Mn3N2 -1.76; Ta3N5 -8.41; Mn2TaN3 -4.26.
ΔE = 3×(-4.26) − 2×(-1.76) − 1×(-8.41) = -0.85 ± 0.6 eV

IrSe2 + Na2Se: no products of lower energy found

AcCl3 + RuCl3: no products of lower energy found

Li2O + Hg: no products of lower energy found